Relaxed crystal structures (calculated, from a machine-learned potential, ±0.04 eV/atom)

NdNpO3
Space group Amm2 (No. 38), 10 atoms in the conventional cell
Cell: a = 3.783 Å, b = 4.299 Å, c = 11.844 Å
Nd ×2 at 0.0000 0.5000 0.4620
Np ×2 at 0.5000 0.0000 0.6579
O ×2 at 0.0000 0.0000 0.5291
O ×2 at 0.0000 0.5000 0.2740
O ×2 at 0.5000 0.5000 0.5758
Volume 96.3 Å³ per formula unit, formation energy -3.397 eV/atom

---

RuTe2
Space group Pnnm (No. 58), 6 atoms in the conventional cell
Cell: a = 5.267 Å, b = 6.382 Å, c = 4.005 Å
Te ×4 at 0.7188 0.3674 0.5000
Ru ×2 at 0.5000 0.0000 0.5000
Volume 67.3 Å³ per formula unit, formation energy -0.419 eV/atom